# Polymorphs of Cs3PrCl6 (calculated, ±7 meV/atom)

A) Fm-3m, 409.9 Å³ per formula unit, relative energy 95 meV/atom; a = 11.792 Å
   Cs: 6 to 12 Cl at 3.19–4.18 Å
   Pr: 6 Cl at 2.70 Å
   Cl: 1 Pr at 2.70 Å, 5 Cs at 3.19–4.18 Å

B) C2/c, 351.7 Å³ per formula unit, relative energy 0 meV/atom; a = 26.957 Å, b = 8.136 Å, c = 13.006 Å, β = 99.4 °
   Cs: 8 to 11 Cl at 3.34–4.33 Å
   Pr: 6 Cl at 2.70–2.74 Å
   Cl: 1 Pr at 2.70–2.74 Å, 4 to 5 Cs at 3.34–4.33 Å


# Cs2KPrQ6, Q = F, Cl and Br, space group Fm-3m (No. 225) (±0.7 kcal/mol per atom)

compound: Cs2KPrF6, Cs2KPrCl6, Cs2KPrBr6
a (Å): 9.567, 11.249, 11.801
volume per formula unit (Å³): 218.9, 355.9, 410.9
formation energy (kcal/mol): -809, -567, -484


# Cs2TPrF6, T = Li, Na and K, space group Fm-3m (No. 225)

compound: Cs2LiPrF6, Cs2NaPrF6, Cs2KPrF6
a (Å): 8.867, 9.135, 9.567
formation energy from the elements (kcal/mol): -812, -813, -809


# Cs2LiPrA6, A = F, Cl and I, space group Fm-3m (No. 225) (±0.03 eV/atom)

{"compound": "Cs2LiPrF6", "a (Å)": "8.867", "volume per formula unit (Å³)": "174.3", "A–Li distance (Å)": "2.16", "formation energy from the elements (eV/atom)": "-3.522"}
{"compound": "Cs2LiPrCl6", "a (Å)": "10.508", "volume per formula unit (Å³)": "290.1", "A–Li distance (Å)": "2.55", "formation energy from the elements (eV/atom)": "-2.465"}
{"compound": "Cs2LiPrI6", "a (Å)": "11.939", "volume per formula unit (Å³)": "425.4", "A–Li distance (Å)": "2.91", "formation energy from the elements (eV/atom)": "-1.674"}